Crystal structure (computed, from a machine-learned potential, ±3 kJ/mol per atom)

### EuFeBiHfO6
Space group P1 (No. 1), 10 atoms in the conventional cell
Cell: a = 5.659 Å, b = 5.666 Å, c = 5.725 Å, α = 118.70 °, β = 91.10 °, γ = 119.60 °
Eu ×1 at 0.2509 0.4949 0.7459; neighbours 11 O at 2.42–3.05 Å
Hf ×1 at 0.4897 0.9926 0.4825; neighbours 6 O at 2.00–2.16 Å
Fe ×1 at 0.0093 0.9935 0.0029; neighbours 6 O at 1.95–2.10 Å
Bi ×1 at 0.7478 0.3949 0.1413; neighbours 5 O at 2.29–2.32 Å
O ×1 at 0.2040 0.5005 0.2210; neighbours 1 Hf at 2.02 Å, 1 Fe at 2.10 Å, 1 Bi at 2.32 Å, 2 Eu at 2.72–3.03 Å
O ×1 at 0.7851 0.5117 0.8051; neighbours 1 Fe at 1.97 Å, 1 Hf at 2.16 Å, 1 Bi at 2.30 Å, 2 Eu at 2.71–2.98 Å
O ×1 at 0.2959 0.0182 0.8075; neighbours 1 Fe at 1.97 Å, 1 Hf at 2.16 Å, 1 Bi at 2.29 Å, 2 Eu at 2.69–3.01 Å
O ×1 at 0.7164 0.0158 0.2168; neighbours 1 Hf at 2.02 Å, 1 Fe at 2.10 Å, 1 Bi at 2.31 Å, 2 Eu at 2.71–3.05 Å
O ×1 at 0.7584 0.0038 0.7538; neighbours 1 Fe at 2.03 Å, 1 Hf at 2.11 Å, 1 Bi at 2.29 Å, 2 Eu at 2.82–2.87 Å
O ×1 at 0.2424 0.0743 0.3234; neighbours 1 Fe at 1.95 Å, 1 Hf at 2.00 Å, 1 Eu at 2.42 Å
Volume 131.9 Å³ per formula unit, formation energy -2448 kJ/mol


KEuFeBiO6
Space group P1 (No. 1), 10 atoms in the conventional cell
Cell: a = 5.604 Å, b = 5.608 Å, c = 5.638 Å, α = 119.03 °, β = 119.52 °, γ = 90.48 °
K ×1 at 0.7492 0.2446 0.4947
Eu ×1 at 0.2749 0.7252 0.4988
Fe ×1 at 0.5016 0.4931 0.9989
Bi ×1 at 0.0026 0.9983 0.0003
O ×1 at 0.2720 0.3079 0.5081
O ×1 at 0.6947 0.7235 0.4935
O ×1 at 0.6597 0.1695 0.9476
O ×1 at 0.2892 0.7837 0.9517
O ×1 at 0.8596 0.7384 0.1047
O ×1 at 0.1965 0.3156 0.0016
Volume 127.5 Å³ per formula unit, formation energy -1805 kJ/mol